## MO2 in P4_2/mnm (No. 136): M = Hf, Os, Ir and Pt (calculated, ±0.03 eV per atom)

compound  a (Å)  c (Å)  volume per formula unit (Å³)  M–O distance (Å)  formation energy (eV per formula unit)
HfO2      4.825  3.221  37.5                          2.08              -11.48
OsO2      4.465  3.175  31.6                          1.94              -2.95
IrO2      4.474  3.146  31.5                          1.95              -2.59
PtO2      4.511  3.148  32.0                          1.97              -1.64

## ZPS in P2_1/c (No. 14): Z = Fe, Ru and Os (±0.03 eV/atom)

{"compound": "FePS", "a (Å)": "5.510", "b (Å)": "5.494", "c (Å)": "5.554", "β (°)": "111.2", "formation energy from the elements (eV/atom)": "-0.555"}
{"compound": "RuPS", "a (Å)": "5.708", "b (Å)": "5.738", "c (Å)": "5.775", "β (°)": "110.8", "formation energy from the elements (eV/atom)": "-0.655"}
{"compound": "OsPS", "a (Å)": "5.739", "b (Å)": "5.752", "c (Å)": "5.806", "β (°)": "110.7", "formation energy from the elements (eV/atom)": "-0.518"}